# Crystal structure (computed, from a machine-learned potential, ±3 kJ/mol per atom)

KVOF3
Space group C2/m (No. 12), 48 atoms in the conventional cell
Cell: a = 13.393 Å, b = 7.516 Å, c = 7.129 Å, β = 104.14 °
K ×4 at 0.8912 0.0000 0.7380
K ×4 at 0.6516 0.0000 0.3638
V ×8 at 0.8550 0.7453 0.1819
O ×8 at 0.9753 0.2949 0.2172
F ×4 at 0.8649 0.0000 0.1221
F ×4 at 0.8109 0.5000 0.2269
F ×8 at 0.8099 0.2872 0.9011
F ×8 at 0.8376 0.1980 0.4281
Volume 87.0 Å³ per formula unit, formation energy -1744 kJ/mol